# Crystal structures of CrTaO4 (computed, machine-learned potential, ±4 kJ/mol)

A) Cmmm, 64.4 Å³ per formula unit, relative energy 15.1 kJ/mol; a = 6.445 Å, b = 6.552 Å, c = 3.051 Å
   Ta (0.000, 0.000, 0.500): 6 O at 1.96–1.99 Å
   Cr (0.500, 0.000, 0.000): 6 O at 1.98 Å
   O (0.500, 0.305, 0.000): 2 Ta at 1.99 Å, 1 Cr at 2.00 Å
   O (0.696, 0.000, 0.500): 1 Ta at 1.96 Å, 2 Cr at 1.98 Å
B) Pbcn, 63.8 Å³ per formula unit, relative energy 48.0 kJ/mol; a = 4.397 Å, b = 11.739 Å, c = 4.946 Å
   Ta (0.500, 0.423, 0.750): 6 O at 1.90–2.07 Å, 1 Cr at 2.87 Å
   Cr (0.500, 0.178, 0.750): 6 O at 2.00–2.03 Å, 1 Ta at 2.87 Å
   O (0.737, 0.308, 0.919): 1 Ta at 1.90 Å, 2 Cr at 2.01–2.03 Å
   O (0.744, 0.444, 0.417): 2 Ta at 1.98–2.07 Å, 1 Cr at 2.00 Å
C) I4_1md, 64.6 Å³ per formula unit, relative energy 0.0 kJ/mol; a = 6.559 Å, c = 6.007 Å
   Ta (0.500, 0.500, 0.261): 6 O at 1.92–2.03 Å
   Cr (0.000, 0.000, 0.250): 6 O at 1.97–2.01 Å
   O (0.500, 0.805, 0.249): 1 Cr at 1.97 Å, 2 Ta at 2.00–2.03 Å
   O (0.500, 0.802, 0.745): 1 Ta at 1.92 Å, 2 Cr at 1.98–2.01 Å

* * *

# Crystal structures of Cr3Ta8O24 (±5 kcal/mol)

a) Imm2, 403.5 Å³ per formula unit, relative energy 27.7 kcal/mol
   Ta: 6 O at 1.82–2.22 Å, 0 to 1 Cr at 2.79 Å
   Cr: 6 O at 1.86–2.14 Å, 0 to 1 Ta at 2.79 Å
   O: 1 to 3 Ta at 1.82–2.22 Å, 0 to 1 Cr at 1.86–2.14 Å
b) Pmm2, 401.7 Å³ per formula unit, relative energy 0.0 kcal/mol
   Ta: 6 O at 1.81–2.21 Å, 0 to 1 Cr at 2.78 Å
   Cr: 6 O at 1.90–2.05 Å, 0 to 1 Ta at 2.78 Å
   O: 1 to 3 Ta at 1.81–2.21 Å, 0 to 1 Cr at 1.90–2.05 Å

* * *

# Relaxed crystal structure (±3 kJ/mol per atom)

### Cu2Cr3TaS8
Space group P2_1/c (No. 14), 28 atoms in the conventional cell
Cell: a = 5.738 Å, b = 12.056 Å, c = 8.837 Å, β = 129.09 °
Ta ×2 at 0.5000 0.5000 0.0000
Cr ×2 at 0.0000 0.0000 0.0000
Cr ×4 at 0.2662 0.7552 0.7628
Cu ×4 at 0.6602 0.9145 0.2643
S ×4 at 0.2319 0.8308 0.0032
S ×4 at 0.7510 0.6727 0.0190
S ×4 at 0.5115 0.9147 0.7594
S ×4 at 0.0301 0.9111 0.2502
Volume 237.2 Å³ per formula unit, formation energy −1079 kJ/mol

* * *

# Crystal structures of Sr2CrTaO6 (±1.5 kcal/mol)

a) Fm-3m, 121.4 Å³ per formula unit, relative energy 0.6 kcal/mol; a = 7.860 Å
   Sr (0.250, 0.250, 0.250): 12 O at 2.78 Å
   Ta (0.000, 0.000, 0.000): 6 O at 1.97 Å
   Cr (0.500, 0.000, 0.000): 6 O at 1.96 Å
   O (0.000, 0.000, 0.250): 1 Cr at 1.96 Å, 1 Ta at 1.97 Å, 4 Sr at 2.78 Å
b) P-1, 121.1 Å³ per formula unit, relative energy 0.0 kcal/mol; a = 5.548 Å, b = 5.548 Å, c = 5.550 Å, α = 89.9 °, β = 60.0 °, γ = 60.1 °
   Sr (0.501, 0.249, 0.749): 12 O at 2.58–2.99 Å
   Ta (0.000, 0.500, 0.500): 6 O at 1.97 Å
   Cr (0.000, 0.000, 0.000): 6 O at 1.97 Å
   O (0.500, 0.765, 0.730): 1 Ta at 1.97 Å, 1 Cr at 1.97 Å, 4 Sr at 2.66–2.89 Å
   O (0.035, 0.712, 0.212): 1 Ta at 1.97 Å, 1 Cr at 1.97 Å, 4 Sr at 2.58–2.99 Å
   O (0.004, 0.227, 0.269): 1 Ta at 1.97 Å, 1 Cr at 1.97 Å, 4 Sr at 2.65–2.91 Å

* * *

# Crystal structures of CsLiTaP2O8 (±8 kJ/mol)

a) Cm, 204.5 Å³ per formula unit, relative energy 17.2 kJ/mol; a = 8.482 Å, b = 5.208 Å, c = 9.509 Å, β = 103.2 °
   Cs: 9 O at 2.91–4.02 Å
   Li: 4 O at 1.86–2.46 Å
   Ta: 6 O at 1.93–2.14 Å
   P: 4 O at 1.49–1.56 Å
   O: 1 P at 1.49–1.56 Å, 0 to 1 Ta at 1.93–2.14 Å, 0 to 1 Li at 1.86–2.46 Å, 0 to 3 Cs at 2.91–4.02 Å

b) P1, 188.5 Å³ per formula unit, relative energy 0.0 kJ/mol; a = 5.012 Å, b = 5.245 Å, c = 8.020 Å, α = 83.4 °, β = 87.6 °, γ = 64.2 °
   Cs: 11 O at 2.82–3.98 Å
   Li: 3 O at 1.88–2.06 Å
   Ta: 6 O at 2.01–2.16 Å
   P: 4 O at 1.51–1.56 Å
   O: 1 P at 1.51–1.56 Å, 0 to 1 Ta at 2.01–2.16 Å, 0 to 3 Cs at 2.82–3.98 Å, 0 to 1 Li at 1.88–2.06 Å

* * *

# Relaxed crystal structures (±0.05 eV/atom)

### CsCa2Ta3O10
Space group P4/mmm (No. 123), 16 atoms in the conventional cell
Cell: a = 3.903 Å, c = 15.164 Å
Cs ×1 at 0.0000 0.0000 0.5000
Ca ×2 at 0.0000 0.0000 0.8519
Ta ×1 at 0.5000 0.5000 0.0000
Ta ×2 at 0.5000 0.5000 0.2778
O ×2 at 0.5000 0.5000 0.6050
O ×4 at 0.0000 0.5000 0.7502
O ×2 at 0.5000 0.0000 0.0000
O ×2 at 0.5000 0.5000 0.1279
Volume 231.0 Å³ per formula unit, formation energy -3.172 eV/atom

### Tl4MgNi4O12
Space group P1 (No. 1), 21 atoms in the conventional cell
Cell: a = 5.322 Å, b = 5.415 Å, c = 8.415 Å, α = 84.40 °, β = 84.76 °, γ = 86.28 °
Mg ×1 at 0.8606 0.8517 0.1018
Tl ×1 at 0.5306 0.4601 0.7391
Tl ×1 at 0.0148 0.1303 0.3281
Tl ×1 at 0.4794 0.4427 0.1847
Tl ×1 at 0.9920 0.9623 0.7322
Ni ×1 at 0.4501 0.9582 0.9644
Ni ×1 at 0.5114 0.0200 0.5050
Ni ×1 at 0.0294 0.5498 0.5213
Ni ×1 at 0.9957 0.4443 0.9730
O ×1 at 0.7489 0.7485 0.5904
O ×1 at 0.6737 0.6769 0.9339
O ×1 at 0.2110 0.8321 0.4629
O ×1 at 0.8208 0.2715 0.5686
O ×1 at 0.7661 0.1474 0.9304
O ×1 at 0.3801 0.0638 0.7387
O ×1 at 0.2121 0.7374 0.0459
O ×1 at 0.6595 0.0186 0.2716
O ×1 at 0.8602 0.5009 0.2093
O ×1 at 0.2499 0.2077 0.0641
O ×1 at 0.1328 0.5489 0.7487
O ×1 at 0.2959 0.3435 0.4276
Volume 240.0 Å³ per formula unit, formation energy -1.014 eV/atom

### BaH16O10
Space group P2/c (No. 13), 54 atoms in the conventional cell
Cell: a = 6.300 Å, b = 6.317 Å, c = 11.372 Å, β = 90.65 °
Ba ×2 at 0.0000 0.0000 0.0000
H ×4 at 0.3996 0.2722 0.8939
H ×4 at 0.4485 0.0417 0.8499
H ×4 at 0.7366 0.7928 0.7791
H ×4 at 0.6117 0.7119 0.8876
H ×4 at 0.2815 0.6008 0.8927
H ×4 at 0.0481 0.5569 0.8490
H ×4 at 0.7960 0.2615 0.7787
H ×4 at 0.7206 0.3872 0.8881
O ×4 at 0.4998 0.4961 0.9348
O ×4 at 0.3320 0.1403 0.8623
O ×4 at 0.6794 0.8408 0.8538
O ×4 at 0.1491 0.6711 0.8624
O ×4 at 0.8482 0.3207 0.8526
Volume 226.3 Å³ per formula unit, formation energy -1.233 eV/atom

### Ag3SBr
Space group Pm (No. 6), 5 atoms in the conventional cell
Cell: a = 4.816 Å, b = 4.591 Å, c = 4.972 Å, β = 91.36 °
Ag ×1 at 0.5942 0.0000 0.6218
Ag ×1 at 0.4173 0.5000 0.9979
Ag ×1 at 0.9325 0.5000 0.3683
S ×1 at 0.4395 0.5000 0.5007
Br ×1 at 0.0015 0.0000 0.0114
Volume 109.9 Å³ per formula unit, formation energy -0.227 eV/atom

### OsB
Space group C2/m (No. 12), 8 atoms in the conventional cell
Cell: a = 7.585 Å, b = 2.839 Å, c = 4.183 Å, β = 105.63 °
B ×4 at 0.0956 0.5000 0.1770
Os ×4 at 0.1758 0.5000 0.7176
Volume 21.7 Å³ per formula unit, formation energy 0.045 eV/atom

### Ge19Sb4Br4
Space group P-43n (No. 218), 54 atoms in the conventional cell
Cell: a = 10.743 Å
Ge ×8 at 0.3222 0.3222 0.3222
Ge ×24 at 0.9903 0.1142 0.3161
Ge ×6 at 0.2500 0.5000 0.0000
Sb ×8 at 0.1832 0.1832 0.1832
Br ×6 at 0.2500 0.0000 0.5000
Br ×2 at 0.0000 0.0000 0.0000
Volume 619.8 Å³ per formula unit, formation energy -0.162 eV/atom

* * *

# Crystal structures of Cu2Ta3S6 (±1.7 kcal/mol)

A) Cmc2_1, 189.0 Å³ per formula unit, relative energy 0.0 kcal/mol
   Ta: 6 S at 2.44–2.52 Å, 0 to 1 Cu at 2.82 Å
   Cu: 4 S at 2.19–2.35 Å, 1 Ta at 2.82 Å
   S: 1 to 2 Cu at 2.19–2.35 Å, 3 Ta at 2.44–2.52 Å
B) P3m1, 187.1 Å³ per formula unit, relative energy 23.3 kcal/mol
   Ta: 6 S at 2.45–2.50 Å
   Cu: 3 to 4 S at 2.19–2.41 Å
   S: 0 to 3 Cu at 2.19–2.41 Å, 3 Ta at 2.45–2.50 Å

* * *

# Crystal structures of MgCu2Ta4O12 (±12 kJ/mol)

A) P2/m, 215.6 Å³ per formula unit, energy above the lowest 65.6 kJ/mol
   Mg: 6 O at 1.93–2.15 Å
   Ta: 6 O at 1.92–2.04 Å, 0 to 1 Cu at 2.80 Å
   Cu: 6 O at 2.18–2.26 Å, 0 to 2 Ta at 2.80 Å
   O: 2 Ta at 1.92–2.04 Å, 1 Cu at 2.18–2.26 Å, 0 to 1 Mg at 1.93–2.15 Å

B) Pm, 221.8 Å³ per formula unit, energy above the lowest 0.0 kJ/mol
   Mg: 6 O at 1.91–2.19 Å
   Ta: 6 O at 1.90–2.09 Å
   Cu: 2 to 3 O at 1.83–1.97 Å
   O: 2 Ta at 1.90–2.09 Å, 0 to 1 Mg at 1.91–2.19 Å, 0 to 1 Cu at 1.83–1.97 Å

* * *

# Crystal structures of LiCuTa2O6 (±1.5 kcal/mol)

1) R3, 107.2 Å³ per formula unit, relative energy 0.0 kcal/mol; a = 5.180 Å, c = 13.838 Å
   Li (0.000, 0.000, 0.792): 6 O at 2.04–2.27 Å
   Ta (0.667, 0.333, 0.838): 6 O at 1.93–2.05 Å
   Ta (0.333, 0.667, 0.677): 6 O at 1.91–2.07 Å
   Cu (0.333, 0.667, 0.922): 3 O at 2.04 Å
   O (0.323, 0.053, 0.911): 2 Ta at 1.93–2.07 Å, 1 Cu at 2.04 Å, 1 Li at 2.27 Å
   O (0.376, 0.373, 0.748): 2 Ta at 1.91–2.05 Å, 1 Li at 2.04 Å
2) R32, 107.4 Å³ per formula unit, relative energy 1.8 kcal/mol; a = 5.197 Å, c = 13.770 Å
   Li (0.333, 0.667, 0.167): 3 O at 1.96 Å
   Ta (0.000, 0.000, 0.249): 6 O at 1.98 Å
   Cu (0.667, 0.333, 0.333): 3 O at 2.03 Å
   O (0.058, 0.333, 0.333): 2 Ta at 1.98 Å, 1 Cu at 2.03 Å
   O (0.333, 0.289, 0.167): 1 Li at 1.96 Å, 2 Ta at 1.98 Å

* * *

# Crystal structures of CuTa2O6 (±1.4 kcal/mol)

a) Imm2, 107.6 Å³ per formula unit, relative energy 14.1 kcal/mol
   Ta: 6 O at 1.92–2.04 Å
   Cu: 5 O at 1.99–2.22 Å
   O: 2 Ta at 1.92–2.04 Å, 0 to 1 Cu at 1.99–2.22 Å

b) Cm, 107.8 Å³ per formula unit, relative energy 14.0 kcal/mol
   Ta: 6 O at 1.85–2.14 Å
   Cu: 5 O at 1.98–2.22 Å
   O: 2 Ta at 1.85–2.14 Å, 0 to 1 Cu at 1.98–2.22 Å

c) P2_1/c, 101.9 Å³ per formula unit, relative energy 2.2 kcal/mol
   Ta: 6 O at 1.90–2.04 Å
   Cu: 6 O at 1.97–2.26 Å
   O: 2 Ta at 1.90–2.04 Å, 1 Cu at 1.97–2.26 Å

d) Pmmm, 105.3 Å³ per formula unit, relative energy 0.1 kcal/mol
   Ta: 6 O at 1.92–2.03 Å
   Cu: 4 O at 1.95–1.98 Å
   O: 0 to 1 Cu at 1.95–1.98 Å, 2 Ta at 1.92–2.03 Å

e) Immm, 105.5 Å³ per formula unit, relative energy 3.2 kcal/mol
   Ta: 6 O at 1.93–2.00 Å
   Cu: 4 O at 1.96 Å
   O: 0 to 1 Cu at 1.96 Å, 2 Ta at 1.93–2.00 Å

f) Pmm2, 105.3 Å³ per formula unit, relative energy 0.0 kcal/mol
   Cu: 4 O at 1.94–1.99 Å
   O: 0 to 1 Cu at 1.94–1.99 Å, 2 Ta at 1.86–2.10 Å
   Ta: 6 O at 1.86–2.10 Å